Relaxed crystal structure (computed, from a machine-learned potential, ±0.7 kcal/mol per atom)

Li2FeP2O7
Space group P2_1/c (No. 14), 96 atoms in the conventional cell
Cell: a = 10.915 Å, b = 9.749 Å, c = 9.746 Å, β = 101.97 °
Li ×4 at 0.5479 0.2824 0.8870; neighbours 5 O at 1.90–2.23 Å
Li ×4 at 0.4499 0.5858 0.8247; neighbours 4 O at 1.86–2.12 Å
Li ×4 at 0.9689 0.8937 0.9128; neighbours 4 O at 1.87–1.97 Å
Li ×4 at 0.0480 0.0921 0.6530; neighbours 5 O at 1.92–2.45 Å
Fe ×4 at 0.3266 0.0727 0.7986; neighbours 6 O at 2.08–2.19 Å
Fe ×4 at 0.1747 0.7857 0.7440; neighbours 5 O at 2.06–2.21 Å
P ×4 at 0.2377 0.5477 0.9732; neighbours 4 O at 1.50–1.60 Å
P ×4 at 0.1136 0.2934 0.8819; neighbours 4 O at 1.49–1.60 Å
P ×4 at 0.7576 0.0729 0.9409; neighbours 4 O at 1.49–1.60 Å
P ×4 at 0.5725 0.8539 0.8773; neighbours 4 O at 1.51–1.60 Å
O ×4 at 0.3699 0.5918 0.9754; neighbours 1 P at 1.50 Å, 2 Li at 1.86–1.90 Å
O ×4 at 0.4491 0.1559 0.9754; neighbours 1 P at 1.51 Å, 1 Li at 1.95 Å, 1 Fe at 2.11 Å
O ×4 at 0.2691 0.9070 0.9132; neighbours 1 P at 1.52 Å, 2 Fe at 2.11–2.13 Å
O ×4 at 0.1381 0.6341 0.8808; neighbours 1 P at 1.52 Å, 1 Li at 2.03 Å, 1 Fe at 2.08 Å
O ×4 at 0.2289 0.3985 0.9030; neighbours 2 P at 1.60 Å
O ×4 at 0.1601 0.1677 0.8170; neighbours 1 P at 1.51 Å, 1 Li at 1.95 Å, 1 Fe at 2.08 Å
O ×4 at 0.0043 0.3612 0.7779; neighbours 1 P at 1.54 Å, 2 Li at 1.97–2.45 Å, 1 Fe at 2.06 Å
O ×4 at 0.9179 0.7267 0.9778; neighbours 1 P at 1.49 Å, 2 Li at 1.87–1.92 Å
O ×4 at 0.7062 0.9250 0.8867; neighbours 2 P at 1.60 Å
O ×4 at 0.8933 0.0709 0.9350; neighbours 1 P at 1.49 Å, 2 Li at 1.91–1.95 Å
O ×4 at 0.7905 0.4665 0.8790; neighbours 1 P at 1.54 Å, 2 Fe at 2.19–2.21 Å, 1 Li at 2.22 Å
O ×4 at 0.5805 0.7153 0.8098; neighbours 1 P at 1.51 Å, 2 Li at 1.93–2.23 Å, 1 Fe at 2.13 Å
O ×4 at 0.6877 0.1770 0.8340; neighbours 1 P at 1.54 Å, 2 Li at 1.99–2.12 Å, 1 Fe at 2.11 Å
O ×4 at 0.4801 0.9427 0.7760; neighbours 1 P at 1.53 Å, 2 Li at 1.95–2.20 Å, 1 Fe at 2.15 Å
Volume 126.8 Å³ per formula unit, formation energy -684 kcal/mol